Crystal structure (calculated, machine-learned potential, ±0.03 eV/atom)

### CsCaCl3
Space group Pm-3m (No. 221), 5 atoms in the conventional cell
Cell: a = 5.360 Å
Cs ×1 at 0.0000 0.0000 0.0000; neighbours 12 Cl at 3.79 Å
Ca ×1 at 0.5000 0.5000 0.5000; neighbours 6 Cl at 2.68 Å
Cl ×3 at 0.0000 0.5000 0.5000; neighbours 2 Ca at 2.68 Å, 4 Cs at 3.79 Å
Volume 154.0 Å³ per formula unit, formation energy -2.653 eV/atom